Crystal structures (computed, machine-learned potential, ±3 kJ/mol per atom)

NaZnLaS3O12
Space group P1 (No. 1), 36 atoms in the conventional cell
Cell: a = 8.526 Å, b = 8.737 Å, c = 9.046 Å, α = 63.35 °, β = 84.94 °, γ = 61.19 °
Na ×1; neighbours 6 O at 2.29–2.83 Å
Na ×1; neighbours 5 O at 2.19–2.57 Å
La ×1; neighbours 7 O at 2.38–2.59 Å
La ×1; neighbours 8 O at 2.37–2.82 Å
Zn ×1; neighbours 6 O at 2.02–2.17 Å
Zn ×1; neighbours 4 O at 1.95–2.01 Å
S ×1; neighbours 4 O at 1.45–1.51 Å
S ×1; neighbours 4 O at 1.44–1.50 Å
S ×1; neighbours 4 O at 1.45–1.49 Å
S ×1; neighbours 4 O at 1.45–1.51 Å
S ×1; neighbours 4 O at 1.46 Å
S ×1; neighbours 4 O at 1.46–1.50 Å
O ×1; neighbours 1 S at 1.45 Å, 1 Zn at 2.06 Å
O ×1; neighbours 1 S at 1.46 Å, 1 Zn at 2.02 Å
O ×1; neighbours 1 S at 1.47 Å, 1 Zn at 2.10 Å, 1 Na at 2.57 Å
O ×1; neighbours 1 S at 1.51 Å, 1 Zn at 2.01 Å, 1 La at 2.82 Å
O ×1; neighbours 1 S at 1.47 Å, 1 Zn at 1.95 Å
O ×1; neighbours 1 S at 1.50 Å, 1 Zn at 1.95 Å, 1 Na at 2.50 Å
O ×1; neighbours 1 S at 1.46 Å, 1 La at 2.39 Å
O ×1; neighbours 1 S at 1.46 Å, 1 La at 2.43 Å
O ×1; neighbours 1 S at 1.46 Å, 1 La at 2.38 Å
O ×1; neighbours 1 S at 1.49 Å, 1 La at 2.41 Å, 1 Na at 2.61 Å
O ×1; neighbours 1 S at 1.45 Å, 1 La at 2.47 Å
O ×1; neighbours 1 S at 1.46 Å, 1 La at 2.53 Å
O ×1; neighbours 1 S at 1.46 Å, 1 Zn at 2.11 Å, 1 Na at 2.34 Å
O ×1; neighbours 1 S at 1.45 Å, 1 Zn at 2.17 Å, 1 Na at 2.83 Å
O ×1; neighbours 1 S at 1.47 Å, 1 Zn at 2.09 Å, 1 Na at 2.29 Å
O ×1; neighbours 1 S at 1.44 Å, 1 Na at 2.19 Å
O ×1; neighbours 1 S at 1.49 Å, 1 Zn at 1.95 Å, 1 Na at 2.39 Å
O ×1; neighbours 1 S at 1.47 Å, 1 Na at 2.39 Å, 1 La at 2.56 Å
O ×1; neighbours 1 S at 1.51 Å, 2 La at 2.59 Å
O ×1; neighbours 1 S at 1.50 Å, 1 Na at 2.31 Å, 1 La at 2.39 Å
O ×1; neighbours 1 S at 1.47 Å, 1 La at 2.41 Å
O ×1; neighbours 1 S at 1.47 Å, 1 Na at 2.27 Å, 1 La at 2.55 Å
O ×1; neighbours 1 S at 1.47 Å, 1 La at 2.37 Å
O ×1; neighbours 1 S at 1.46 Å, 1 La at 2.45 Å
Volume 260.3 Å³ per formula unit, formation energy -3631 kJ/mol

NaLaVSbO6
Space group F-43m (No. 216), 40 atoms in the conventional cell
Cell: a = 7.820 Å
Na ×4; neighbours 12 O at 2.76 Å
La ×4; neighbours 12 O at 2.76 Å
V ×4; neighbours 6 O at 1.97 Å
Sb ×4; neighbours 6 O at 1.94 Å
O ×24; neighbours 1 Sb at 1.94 Å, 1 V at 1.97 Å, 2 La at 2.76 Å, 2 Na at 2.76 Å
Volume 119.5 Å³ per formula unit, formation energy -2404 kJ/mol
Same arrangement of atoms: SrEuCrWO6, BaEuCrBiO6, SrEuHfSnO6, SrEuDyFeO6

NaLaSe2O10
Space group P-1 (No. 2), 56 atoms in the conventional cell
Cell: a = 6.826 Å, b = 10.360 Å, c = 12.296 Å, α = 108.52 °, β = 90.61 °, γ = 90.95 °
Na ×2; neighbours 6 O at 2.30–2.75 Å
Na ×2; neighbours 5 O at 2.33–2.64 Å
La ×2; neighbours 8 O at 2.36–2.85 Å
La ×2; neighbours 9 O at 2.37–3.37 Å
Se ×2; neighbours 4 O at 1.62–1.65 Å
Se ×2; neighbours 4 O at 1.63–1.65 Å
Se ×2; neighbours 4 O at 1.60–1.65 Å
Se ×2; neighbours 4 O at 1.61–1.65 Å
O ×2; neighbours 1 Se at 1.65 Å, 1 Na at 2.33 Å, 2 La at 2.62–3.37 Å
O ×2; neighbours 1 Se at 1.65 Å, 1 Na at 2.30 Å, 1 La at 2.64 Å
O ×2; neighbours 1 Se at 1.63 Å, 1 Na at 2.51 Å, 1 La at 2.55 Å
O ×2; neighbours 1 Se at 1.64 Å, 1 Na at 2.46 Å, 1 La at 2.56 Å
O ×2; neighbours 1 Se at 1.62 Å, 1 La at 2.41 Å
O ×2; neighbours 1 Se at 1.63 Å, 1 La at 2.46 Å
O ×2; neighbours 1 Se at 1.64 Å, 1 Na at 2.64 Å, 1 La at 2.67 Å
O ×2; neighbours 1 Se at 1.64 Å, 1 La at 2.61 Å, 1 Na at 2.68 Å
O ×2; neighbours 1 Se at 1.64 Å, 1 La at 2.36 Å
O ×2; neighbours 1 Se at 1.64 Å, 1 La at 2.40 Å
O ×2; neighbours 1 Se at 1.65 Å, 1 Na at 2.41 Å, 1 La at 2.45 Å
O ×2; neighbours 1 Se at 1.64 Å, 1 La at 2.42 Å, 1 Na at 2.75 Å
O ×2; neighbours 1 Se at 1.64 Å, 1 La at 2.37 Å
O ×2; neighbours 1 Se at 1.65 Å, 1 La at 2.45 Å, 1 Na at 2.48 Å
O ×2; neighbours 1 Se at 1.60 Å, 1 Na at 2.33 Å
O ×2; neighbours 1 Se at 1.61 Å, 1 Na at 2.36 Å
O ×2; neighbours 1 O at 1.20 Å
O ×2; neighbours 1 O at 1.21 Å
O ×2; neighbours 1 O at 1.21 Å, 1 La at 2.85 Å
O ×2; neighbours 1 O at 1.20 Å, 1 La at 2.85 Å
Volume 206.1 Å³ per formula unit, formation energy -2007 kJ/mol

NaLaSe2O6
Space group P2_1/c (No. 14), 40 atoms in the conventional cell
Cell: a = 6.653 Å, b = 6.732 Å, c = 13.508 Å, β = 107.40 °
Na ×4; neighbours 6 O at 2.28–3.02 Å
La ×4; neighbours 10 O at 2.47–2.83 Å
Se ×4; neighbours 3 O at 1.68 Å
Se ×4; neighbours 3 O at 1.68–1.71 Å
O ×4; neighbours 1 Se at 1.71 Å, 1 Na at 2.45 Å, 2 La at 2.58–2.63 Å
O ×4; neighbours 1 Se at 1.69 Å, 1 Na at 2.50 Å, 2 La at 2.67–2.71 Å
O ×4; neighbours 1 Se at 1.68 Å, 2 Na at 2.40–3.02 Å, 1 La at 2.47 Å
O ×4; neighbours 1 Se at 1.68 Å, 2 La at 2.51–2.83 Å
O ×4; neighbours 1 Se at 1.70 Å, 1 Na at 2.46 Å, 2 La at 2.60–2.68 Å
O ×4; neighbours 1 Se at 1.69 Å, 1 Na at 2.28 Å, 1 La at 2.55 Å
Volume 144.3 Å³ per formula unit, formation energy -1943 kJ/mol

NaLaSe4O12
Space group C2 (No. 5), 36 atoms in the conventional cell
Cell: a = 7.181 Å, b = 9.571 Å, c = 9.292 Å, β = 100.89 °
Na ×2; neighbours 4 O at 2.31–2.37 Å
La ×2; neighbours 8 O at 2.41–2.68 Å
Se ×4; neighbours 4 O at 1.63–1.68 Å
Se ×4; neighbours 3 O at 1.61–2.15 Å
O ×4; neighbours 1 Se at 1.63 Å, 1 La at 2.52 Å
O ×4; neighbours 1 Se at 1.63 Å, 1 La at 2.41 Å
O ×4; neighbours 1 Se at 1.63 Å, 1 La at 2.68 Å
O ×4; neighbours 2 Se at 1.68–2.15 Å, 1 Na at 2.37 Å
O ×4; neighbours 1 Se at 1.64 Å, 1 La at 2.51 Å
O ×4; neighbours 1 Se at 1.61 Å, 1 Na at 2.31 Å
Volume 313.6 Å³ per formula unit, formation energy -2362 kJ/mol

NaSrLaSeO6
Space group F-43m (No. 216), 40 atoms in the conventional cell
Cell: a = 8.170 Å
Na ×4; neighbours 12 O at 2.90 Å
Sr ×4; neighbours 12 O at 2.90 Å
La ×4; neighbours 6 O at 2.30 Å
Se ×4; neighbours 6 O at 1.78 Å
O ×24; neighbours 1 Se at 1.78 Å, 1 La at 2.30 Å, 2 Na at 2.90 Å, 2 Sr at 2.90 Å
Volume 136.3 Å³ per formula unit, formation energy -2140 kJ/mol
Same arrangement of atoms: BaCaYVO6, KCaNdWO6, KCaBiWO6, BaCaNdSbO6

NaLaSiO4
Space group Pna2_1 (No. 33), 84 atoms in the conventional cell
Cell: a = 21.452 Å, b = 9.360 Å, c = 5.475 Å
Na ×4; neighbours 7 O at 2.37–2.98 Å
Na ×4; neighbours 7 O at 2.37–3.04 Å
Na ×4; neighbours 8 O at 2.39–3.01 Å
La ×4; neighbours 8 O at 2.43–2.63 Å
La ×4; neighbours 9 O at 2.44–3.35 Å
La ×4; neighbours 9 O at 2.39–3.28 Å
Si ×4; neighbours 4 O at 1.62–1.64 Å
Si ×4; neighbours 4 O at 1.62 Å
Si ×4; neighbours 4 O at 1.62 Å
O ×4; neighbours 1 Si at 1.64 Å, 1 Na at 2.39 Å, 2 La at 2.50–2.53 Å
O ×4; neighbours 1 Si at 1.63 Å, 2 La at 2.51–2.61 Å, 3 Na at 2.56–2.92 Å
O ×4; neighbours 1 Si at 1.62 Å, 2 La at 2.43–2.52 Å, 2 Na at 2.62–2.98 Å
O ×4; neighbours 1 Si at 1.62 Å, 2 La at 2.46–2.50 Å, 2 Na at 2.49–2.99 Å
O ×4; neighbours 1 Si at 1.63 Å, 2 La at 2.44–2.63 Å, 2 Na at 2.46–2.89 Å
O ×4; neighbours 1 Si at 1.64 Å, 1 Na at 2.37 Å, 3 La at 2.50–3.35 Å
O ×4; neighbours 1 Si at 1.62 Å, 2 La at 2.48 Å, 2 Na at 2.51–3.04 Å
O ×4; neighbours 1 Si at 1.63 Å, 2 Na at 2.42–3.00 Å, 2 La at 2.52–2.57 Å
O ×4; neighbours 1 Si at 1.63 Å, 2 Na at 2.39–2.96 Å, 2 La at 2.39–2.67 Å
O ×4; neighbours 1 Si at 1.63 Å, 1 Na at 2.37 Å, 3 La at 2.50–3.28 Å
O ×4; neighbours 1 Si at 1.63 Å, 2 Na at 2.40–2.94 Å, 2 La at 2.53–2.59 Å
O ×4; neighbours 1 Si at 1.62 Å, 2 Na at 2.44–3.01 Å, 2 La at 2.44–2.52 Å
Volume 91.6 Å³ per formula unit, formation energy -2212 kJ/mol

NaLaSiO4
Space group P2_1/c (No. 14), 28 atoms in the conventional cell
Cell: a = 5.453 Å, b = 7.116 Å, c = 10.563 Å, β = 117.31 °
Na ×4; neighbours 7 O at 2.40–2.97 Å
La ×4; neighbours 9 O at 2.44–3.33 Å
Si ×4; neighbours 4 O at 1.62 Å
O ×4; neighbours 1 Si at 1.62 Å, 2 La at 2.45–2.65 Å, 2 Na at 2.46–2.79 Å
O ×4; neighbours 1 Si at 1.62 Å, 2 La at 2.44–2.47 Å, 2 Na at 2.60–2.82 Å
O ×4; neighbours 1 Si at 1.63 Å, 1 Na at 2.40 Å, 3 La at 2.51–3.33 Å
O ×4; neighbours 1 Si at 1.63 Å, 2 Na at 2.40–2.97 Å, 2 La at 2.52–2.57 Å
Volume 91.1 Å³ per formula unit, formation energy -2212 kJ/mol